Relaxed crystal structure (computed, ±0.03 eV per atom)

Sr4MgMn4O10
Space group Cm (No. 8), 38 atoms in the conventional cell
Cell: a = 7.535 Å, b = 17.029 Å, c = 5.384 Å, β = 134.16 °
Sr ×4 at 0.2844 0.3545 0.5439
Sr ×4 at 0.7951 0.6445 0.5620
Mg ×2 at 0.4370 0.5000 0.3322
Mn ×4 at 0.7874 0.2579 0.0507
Mn ×2 at 0.7088 0.5000 0.0427
Mn ×2 at 0.1197 0.5000 0.6905
O ×4 at 0.5377 0.7497 0.0511
O ×4 at 0.5372 0.7490 0.5500
O ×4 at 0.7894 0.3850 0.0523
O ×4 at 0.2765 0.5942 0.0281
O ×2 at 0.3416 0.5000 0.5930
O ×2 at 0.7652 0.5000 0.4816
Volume 247.8 Å³ per formula unit, formation energy -48.61 eV per formula unit